## Relaxed crystal structure (computed, ±0.7 kcal/mol per atom)

Ca5P3O12F
Space group P6_3/m (No. 176), 42 atoms in the conventional cell
Cell: a = 9.334 Å, c = 6.852 Å
Ca ×4 at 0.3333 0.6667 0.0017; neighbours 9 O at 2.38–2.79 Å
Ca ×6 at 0.2424 0.2481 0.2500; neighbours 1 F at 2.29 Å, 6 O at 2.34–2.69 Å
P ×6 at 0.3984 0.0299 0.2500; neighbours 4 O at 1.53 Å
O ×6 at 0.3264 0.8421 0.2500; neighbours 1 P at 1.53 Å, 3 Ca at 2.38–2.69 Å
O ×12 at 0.3411 0.0854 0.0708; neighbours 1 P at 1.53 Å, 3 Ca at 2.34–2.79 Å
O ×6 at 0.5889 0.1221 0.2500; neighbours 1 P at 1.54 Å, 3 Ca at 2.36–2.44 Å
F ×2 at 0.0000 0.0000 0.2500; neighbours 3 Ca at 2.29 Å
Volume 258.5 Å³ per formula unit, formation energy -1635 kcal/mol

* * *

## Relaxed crystal structures (±0.03 eV/atom)

SrCa4P3O12F
Space group P6_3 (No. 173), 42 atoms in the conventional cell
Cell: a = 9.370 Å, c = 6.961 Å
Sr ×2 at 0.3333 0.6667 0.2104
Ca ×2 at 0.3333 0.6667 0.7106
Ca ×6 at 0.0076 0.2481 0.4604
P ×6 at 0.6350 0.0279 0.4627
O ×6 at 0.3156 0.4754 0.4761
O ×6 at 0.0956 0.3522 0.1425
O ×6 at 0.5312 0.1131 0.4437
O ×6 at 0.7504 0.0752 0.2887
F ×2 at 0.0000 0.0000 0.4815
Volume 264.7 Å³ per formula unit, formation energy -3.376 eV/atom

Ca10V3P3O24F2
Space group P-6 (No. 174), 42 atoms in the conventional cell
Cell: a = 9.531 Å, c = 6.892 Å
Ca ×2 at 0.3333 0.6667 0.7550
Ca ×2 at 0.0000 0.0000 0.2485
Ca ×3 at 0.4205 0.0981 0.0000
Ca ×3 at 0.9090 0.5825 0.5000
V ×3 at 0.6377 0.6993 0.5000
P ×3 at 0.6960 0.9576 0.0000
O ×3 at 0.7915 0.8655 0.0000
O ×3 at 0.5350 0.8049 0.5000
O ×3 at 0.5137 0.8384 0.0000
O ×3 at 0.8436 0.8170 0.5000
O ×6 at 0.7498 0.0689 0.8209
O ×6 at 0.5767 0.5740 0.3053
F ×1 at 0.6667 0.3333 0.0000
F ×1 at 0.6667 0.3333 0.5000
Volume 542.3 Å³ per formula unit, formation energy -3.257 eV/atom

Ca10VP5O24F2
Space group Pm (No. 6), 42 atoms in the conventional cell
Cell: a = 9.375 Å, b = 6.870 Å, c = 9.388 Å, β = 119.66 °
Ca ×1 at 0.0063 0.0000 0.5094
Ca ×2 at 0.6718 0.2502 0.0940
Ca ×2 at 0.3345 0.2480 0.4188
Ca ×1 at 0.2483 0.0000 0.0022
Ca ×1 at 0.7638 0.5000 0.5026
Ca ×1 at 0.2482 0.5000 0.7606
Ca ×1 at 0.0029 0.5000 0.0031
Ca ×1 at 0.7655 0.0000 0.7561
V ×1 at 0.6078 0.5000 0.7259
P ×1 at 0.6321 0.0000 0.3527
P ×1 at 0.9759 0.0000 0.1237
P ×1 at 0.3737 0.5000 0.1554
P ×1 at 0.0318 0.5000 0.3895
P ×1 at 0.4042 0.0000 0.7850
O ×1 at 0.5355 0.0000 0.1634
O ×1 at 0.6938 0.5000 0.9344
O ×1 at 0.5151 0.0000 0.4220
O ×1 at 0.1617 0.0000 0.2410
O ×2 at 0.3475 0.1802 0.8406
O ×2 at 0.2617 0.3201 0.0991
O ×1 at 0.4890 0.5000 0.0835
O ×2 at 0.9233 0.1793 0.0117
O ×1 at 0.8819 0.0000 0.2196
O ×1 at 0.3974 0.5000 0.6211
O ×1 at 0.3325 0.0000 0.5984
O ×1 at 0.1221 0.5000 0.2898
O ×2 at 0.7444 0.1795 0.4072
O ×1 at 0.5938 0.0000 0.8762
O ×1 at 0.4705 0.5000 0.3444
O ×2 at 0.0854 0.3198 0.5007
O ×1 at 0.8452 0.5000 0.2773
O ×2 at 0.6701 0.3061 0.6601
F ×1 at 0.0080 0.0000 0.7542
F ×1 at 0.0021 0.5000 0.7569
Volume 525.5 Å³ per formula unit, formation energy -3.334 eV/atom